Relaxed crystal structure (computed, from a machine-learned potential, ±0.7 kcal/mol per atom)

Cd5N2O16
Space group P-1 (No. 2), 23 atoms in the conventional cell
Cell: a = 6.486 Å, b = 7.315 Å, c = 7.591 Å, α = 80.46 °, β = 74.16 °, γ = 87.57 °
Cd ×1 at 0.0000 0.0000 0.0000; neighbours 4 O at 2.19–2.23 Å
Cd ×2 at 0.2390 0.6384 0.9003; neighbours 4 O at 2.08–2.35 Å
Cd ×2 at 0.4844 0.8610 0.1836; neighbours 5 O at 2.16–2.40 Å
N ×2 at 0.8117 0.1901 0.4727; neighbours 3 O at 1.24–1.27 Å
O ×2 at 0.7055 0.5416 0.6800; neighbours 1 O at 1.21 Å
O ×2 at 0.2895 0.3540 0.9161; neighbours 1 O at 1.51 Å, 2 Cd at 2.08–2.19 Å
O ×2 at 0.6724 0.1057 0.0459; neighbours 4 Cd at 2.11–2.22 Å
O ×2 at 0.0760 0.2990 0.8971; neighbours 1 O at 1.51 Å, 2 Cd at 2.23–2.28 Å
O ×2 at 0.6127 0.2138 0.4883; neighbours 1 N at 1.27 Å, 1 Cd at 2.37 Å
O ×2 at 0.8712 0.1346 0.6144; neighbours 1 N at 1.24 Å, 1 Cd at 2.40 Å
O ×2 at 0.9424 0.2256 0.3175; neighbours 1 N at 1.24 Å, 1 Cd at 2.35 Å
O ×2 at 0.2240 0.4140 0.4853; neighbours 1 O at 1.21 Å
Volume 341.7 Å³ per formula unit, formation energy -269 kcal/mol